## Crystal structures (computed, ±6 kJ/mol per atom)

### LiFeP2O7
Space group P-1 (No. 2), 22 atoms in the conventional cell
Cell: a = 5.039 Å, b = 6.932 Å, c = 8.468 Å, α = 77.22 °, β = 83.52 °, γ = 81.22 °
Li ×2 at 0.1747 0.4905 0.1832; neighbours 4 O at 1.85–2.18 Å
Fe ×2 at 0.7970 0.9349 0.6471; neighbours 5 O at 1.88–2.11 Å
P ×2 at 0.7192 0.2025 0.1359; neighbours 4 O at 1.47–1.62 Å
P ×2 at 0.7368 0.8035 0.3091; neighbours 4 O at 1.46–1.60 Å
O ×2 at 0.7644 0.9648 0.1428; neighbours 2 P at 1.60–1.62 Å
O ×2 at 0.1354 0.3942 0.7107; neighbours 1 P at 1.46 Å, 1 Li at 1.87 Å
O ×2 at 0.3204 0.6908 0.0315; neighbours 1 P at 1.47 Å, 1 Li at 1.85 Å
O ×2 at 0.4370 0.8244 0.3653; neighbours 1 P at 1.53 Å, 1 Fe at 1.88 Å
O ×2 at 0.4754 0.2353 0.2599; neighbours 1 P at 1.55 Å, 1 Fe at 1.93 Å, 1 Li at 2.18 Å
O ×2 at 0.0219 0.7632 0.7997; neighbours 1 P at 1.54 Å, 1 Fe at 1.90 Å, 1 Li at 2.12 Å
O ×2 at 0.8829 0.8926 0.4280; neighbours 1 P at 1.59 Å, 2 Fe at 1.93–2.11 Å
Volume 142.1 Å³ per formula unit, formation energy -2453 kJ/mol

### Pr6Fe13Sb
Space group I4/mcm (No. 140), 80 atoms in the conventional cell
Cell: a = 8.057 Å, c = 23.136 Å
Pr ×8 at 0.0000 0.0000 0.1067; neighbours 12 Fe at 3.04–3.25 Å, 1 Sb at 3.32 Å, 5 Pr at 3.55–4.94 Å
Pr ×16 at 0.1626 0.6626 0.3125; neighbours 4 Fe at 2.97–3.32 Å, 2 Sb at 3.35 Å, 10 Pr at 3.51–4.27 Å
Fe ×4 at 0.5000 0.0000 0.0000; neighbours 12 Fe at 2.41–2.56 Å
Fe ×16 at 0.2087 0.0669 0.0000; neighbours 11 Fe at 2.41–3.53 Å, 2 Pr at 3.04 Å
Fe ×16 at 0.1779 0.6779 0.4405; neighbours 9 Fe at 2.45–2.75 Å, 3 Pr at 2.97–3.16 Å
Fe ×16 at 0.3855 0.8855 0.4050; neighbours 7 Fe at 2.50–2.65 Å, 5 Pr at 3.12–3.32 Å
Sb ×4 at 0.5000 0.5000 0.2500; neighbours 10 Pr at 3.32–3.35 Å
Volume 375.5 Å³ per formula unit, formation energy -279 kJ/mol
Same arrangement of atoms: Nd6Fe13Ag, Pr6Fe13Au, Nd6Fe13Al, Pr6Fe13Tl

### UCoCuSi2
Space group I-4m2 (No. 119), 10 atoms in the conventional cell
Cell: a = 3.930 Å, c = 9.740 Å
U ×2 at 0.0000 0.5000 0.7500; neighbours 10 Si at 3.02–3.69 Å, 4 Cu at 3.13 Å, 4 Co at 3.13 Å, 4 U at 3.93 Å
Co ×2 at 0.0000 0.0000 0.5000; neighbours 4 Si at 2.33 Å, 4 Cu at 2.78 Å, 4 U at 3.13 Å
Cu ×2 at 0.5000 0.5000 0.5000; neighbours 4 Si at 2.33 Å, 4 Co at 2.78 Å, 4 U at 3.13 Å
Si ×4 at 0.0000 0.5000 0.3712; neighbours 2 Cu at 2.33 Å, 2 Co at 2.33 Å, 1 Si at 2.36 Å, 5 U at 3.02–3.69 Å
Volume 75.2 Å³ per formula unit, formation energy -246 kJ/mol
Same arrangement of atoms: UCoCuGe2, CeRuRhSi2, UMnFeSi2, DyCoRhSi2

### Li4Ni3Nb3Te2O16
Space group Cm (No. 8), 56 atoms in the conventional cell
Cell: a = 10.551 Å, b = 5.928 Å, c = 10.317 Å, β = 90.99 °
Li ×2 at 0.3384 0.0000 0.9035; neighbours 4 O at 1.94–2.01 Å
Li ×2 at 0.4998 0.5000 0.9833; neighbours 4 O at 1.87–1.98 Å
Li ×2 at 0.0099 0.0000 0.4964; neighbours 4 O at 1.90–2.12 Å
Li ×2 at 0.1633 0.5000 0.4030; neighbours 4 O at 1.96–2.12 Å
Nb ×4 at 0.4023 0.2427 0.2206; neighbours 6 O at 1.84–2.21 Å, 1 Nb at 2.88 Å
Nb ×2 at 0.3231 0.5000 0.7342; neighbours 6 O at 1.86–2.25 Å
Ni ×2 at 0.1627 0.0000 0.2039; neighbours 6 O at 2.05–2.14 Å
Ni ×4 at 0.0893 0.7441 0.7177; neighbours 6 O at 2.01–2.14 Å
Te ×2 at 0.3299 0.0000 0.5224; neighbours 3 O at 1.92 Å
Te ×2 at 0.1412 0.5000 0.9965; neighbours 3 O at 1.93 Å
O ×4 at 0.4175 0.2475 0.6054; neighbours 1 Te at 1.93 Å, 1 Li at 2.12 Å, 1 Ni at 2.13 Å, 1 Nb at 2.25 Å
O ×2 at 0.4929 0.0000 0.3247; neighbours 1 Li at 1.96 Å, 2 Nb at 2.03 Å
O ×2 at 0.3317 0.0000 0.0977; neighbours 1 Li at 2.01 Å, 2 Nb at 2.05 Å, 1 Ni at 2.11 Å
O ×2 at 0.0015 0.0000 0.3122; neighbours 1 Li at 1.90 Å, 1 Ni at 2.05 Å, 2 Nb at 2.07 Å
O ×2 at 0.4972 0.5000 0.8020; neighbours 1 Li at 1.87 Å, 1 Nb at 1.95 Å, 2 Ni at 2.01 Å
O ×4 at 0.2556 0.2504 0.3147; neighbours 1 Nb at 1.84 Å, 1 Li at 2.00 Å, 1 Ni at 2.10 Å
O ×2 at 0.3614 0.5000 0.1024; neighbours 1 Li at 1.92 Å, 2 Nb at 2.00 Å
O ×2 at 0.1686 0.0000 0.6048; neighbours 1 Te at 1.92 Å, 1 Li at 2.00 Å, 2 Ni at 2.10 Å
O ×4 at 0.2560 0.7355 0.8309; neighbours 1 Nb at 1.86 Å, 1 Li at 1.94 Å, 1 Ni at 2.09 Å
O ×2 at 0.1816 0.5000 0.6079; neighbours 1 Nb at 1.96 Å, 2 Ni at 2.09 Å, 1 Li at 2.12 Å
O ×4 at 0.0666 0.7483 0.0904; neighbours 1 Te at 1.94 Å, 1 Li at 1.98 Å, 1 Ni at 2.14 Å, 1 Nb at 2.21 Å
O ×2 at 0.0214 0.5000 0.8533; neighbours 1 Te at 1.93 Å, 1 Li at 2.01 Å, 2 Ni at 2.14 Å
Volume 322.6 Å³ per formula unit, formation energy -5436 kJ/mol

---

### Er3Th
Space group P-6m2 (No. 187), 4 atoms in the conventional cell
Cell: a = 3.533 Å, c = 11.359 Å
Er ×1; neighbours 12 Er at 3.46–3.53 Å
Er ×2; neighbours 9 Er at 3.46–3.53 Å, 3 Th at 3.53 Å
Th ×1; neighbours 6 Er at 3.53 Å, 6 Th at 3.53 Å
Volume 122.8 Å³ per formula unit, formation energy 1 kJ/mol
Same arrangement of atoms: Co3Pt, MoRh3, Ag3Sn, Ti3Al

### KCaLaWO6
Space group F-43m (No. 216), 40 atoms in the conventional cell
Cell: a = 8.200 Å
K ×4; neighbours 12 O at 2.90 Å
Ca ×4; neighbours 6 O at 2.20 Å
La ×4; neighbours 12 O at 2.90 Å
W ×4; neighbours 6 O at 1.90 Å
O ×24; neighbours 1 W at 1.90 Å, 1 Ca at 2.20 Å, 2 K at 2.90 Å, 2 La at 2.90 Å
Volume 137.8 Å³ per formula unit, formation energy -2714 kJ/mol
Same arrangement of atoms: BaSrEuNbO6, NaBaMnBiO6, KLaTbGeO6, NaSrTbNbO6

### LiZnO2
Space group I4_1/amd (No. 141), 16 atoms in the conventional cell
Cell: a = 4.129 Å, c = 8.479 Å
Li ×4; neighbours 6 O at 2.07–2.26 Å
Zn ×4; neighbours 6 O at 1.98–2.07 Å
O ×8; neighbours 3 Zn at 1.98–2.07 Å, 3 Li at 2.07–2.26 Å
Volume 36.1 Å³ per formula unit, formation energy -553 kJ/mol
Same arrangement of atoms: CePrO2, CuGaSe2, AgYSe2, MgZrN2